Relaxed crystal structure (calculated, ±0.03 eV/atom)

### PbTaF7
Space group P2_1/m (No. 11), 18 atoms in the conventional cell
Cell: a = 4.866 Å, b = 7.271 Å, c = 6.751 Å, β = 93.88 °
Ta ×2; neighbours 7 F at 1.90–2.01 Å
Pb ×2; neighbours 9 F at 2.45–2.67 Å
F ×2; neighbours 1 Ta at 1.97 Å, 1 Pb at 2.45 Å
F ×4; neighbours 1 Ta at 1.90 Å, 1 Pb at 2.67 Å
F ×4; neighbours 1 Ta at 2.01 Å, 2 Pb at 2.61–2.63 Å
F ×2; neighbours 1 Ta at 1.99 Å, 1 Pb at 2.49 Å
F ×2; neighbours 1 Ta at 1.91 Å, 1 Pb at 2.63 Å
Volume 119.1 Å³ per formula unit, formation energy -3.072 eV/atom